# Crystal structures (computed, machine-learned potential, ±3 kJ/mol per atom)

### Li2Nb2P3O12
Space group P-1 (No. 2), 38 atoms in the conventional cell
Cell: a = 8.699 Å, b = 8.731 Å, c = 8.814 Å, α = 117.57 °, β = 91.98 °, γ = 119.65 °
Li ×2 at 0.5356 0.7415 0.6725
Li ×2 at 0.9533 0.6281 0.1830
Nb ×2 at 0.8494 0.2162 0.1335
Nb ×2 at 0.6524 0.7867 0.3622
P ×2 at 0.2478 0.7161 0.4667
P ×2 at 0.9611 0.0126 0.7564
P ×2 at 0.5326 0.2964 0.0522
O ×2 at 0.7073 0.0695 0.4896
O ×2 at 0.5471 0.7169 0.1112
O ×2 at 0.0815 0.5505 0.2899
O ×2 at 0.9040 0.8619 0.3150
O ×2 at 0.2151 0.6997 0.6278
O ×2 at 0.4182 0.7065 0.4468
O ×2 at 0.9448 0.1786 0.9099
O ×2 at 0.7639 0.8377 0.6062
O ×2 at 0.5628 0.4829 0.2344
O ×2 at 0.5969 0.8961 0.9413
O ×2 at 0.2713 0.6585 0.9384
O ×2 at 0.9730 0.0884 0.1874
Volume 242.3 Å³ per formula unit, formation energy -4677 kJ/mol

### Li9Nb3P8O29
Space group Cc (No. 9), 196 atoms in the conventional cell
Cell: a = 16.925 Å, b = 9.948 Å, c = 13.635 Å, β = 92.43 °
Li ×4 at 0.4795 0.5470 0.9978
Li ×4 at 0.5443 0.7756 0.0637
Li ×4 at 0.6233 0.7371 0.5585
Li ×4 at 0.6676 0.0070 0.8818
Li ×4 at 0.8363 0.9354 0.0547
Li ×4 at 0.1621 0.9404 0.4457
Li ×4 at 0.3732 0.7482 0.9402
Li ×4 at 0.3325 0.9886 0.1175
Li ×4 at 0.4594 0.7644 0.4378
Nb ×4 at 0.5009 0.9259 0.2522
Nb ×4 at 0.7175 0.7209 0.7675
Nb ×4 at 0.2825 0.2770 0.2307
P ×4 at 0.5397 0.7710 0.8500
P ×4 at 0.6218 0.7033 0.3462
P ×4 at 0.6623 0.9941 0.6160
P ×4 at 0.1497 0.9457 0.6548
P ×4 at 0.8499 0.9490 0.8444
P ×4 at 0.3833 0.6979 0.1550
P ×4 at 0.3385 0.0030 0.3846
P ×4 at 0.4589 0.7787 0.6492
O ×4 at 0.4984 0.7203 0.7495
O ×4 at 0.5115 0.7482 0.5669
O ×4 at 0.5415 0.7724 0.3467
O ×4 at 0.1149 0.1002 0.2559
O ×4 at 0.5944 0.5979 0.0712
O ×4 at 0.6186 0.6989 0.8620
O ×4 at 0.5537 0.9213 0.8421
O ×4 at 0.5938 0.9131 0.1440
O ×4 at 0.6612 0.8691 0.6820
O ×4 at 0.6845 0.8065 0.3242
O ×4 at 0.6564 0.9484 0.5110
O ×4 at 0.7679 0.8851 0.8491
O ×4 at 0.7419 0.9288 0.1363
O ×4 at 0.1366 0.8761 0.9380
O ×4 at 0.1568 0.9031 0.1618
O ×4 at 0.8425 0.8999 0.3378
O ×4 at 0.8770 0.8855 0.5627
O ×4 at 0.8891 0.9037 0.7456
O ×4 at 0.2326 0.8847 0.6466
O ×4 at 0.2595 0.9246 0.3669
O ×4 at 0.3160 0.7943 0.1704
O ×4 at 0.9038 0.0917 0.4300
O ×4 at 0.3802 0.7063 0.6342
O ×4 at 0.3380 0.8721 0.8179
O ×4 at 0.3467 0.0537 0.4886
O ×4 at 0.4068 0.9094 0.3570
O ×4 at 0.4617 0.7727 0.1562
O ×4 at 0.4884 0.7305 0.9331
O ×4 at 0.4425 0.9278 0.6651
Volume 573.4 Å³ per formula unit, formation energy -12068 kJ/mol

### LiNbPO5
Space group P-1 (No. 2), 32 atoms in the conventional cell
Cell: a = 7.066 Å, b = 7.328 Å, c = 7.950 Å, α = 89.70 °, β = 86.86 °, γ = 63.71 °
Li ×2 at 0.3142 0.1711 0.5695
Li ×2 at 0.2070 0.6993 0.9269
Nb ×2 at 0.2448 0.4842 0.2619
Nb ×2 at 0.2483 0.9799 0.2337
P ×2 at 0.2225 0.2526 0.9008
P ×2 at 0.2722 0.7630 0.5972
O ×2 at 0.1206 0.1516 0.0220
O ×2 at 0.0842 0.3401 0.7499
O ×2 at 0.2329 0.2502 0.3332
O ×2 at 0.2471 0.4201 0.9979
O ×2 at 0.2375 0.6090 0.4923
O ×2 at 0.4324 0.0939 0.8216
O ×2 at 0.0670 0.9118 0.6885
O ×2 at 0.2777 0.7323 0.1565
O ×2 at 0.6372 0.1193 0.5184
O ×2 at 0.4217 0.6565 0.7374
Volume 92.1 Å³ per formula unit, formation energy -2037 kJ/mol

---

LiNbP2O8
Space group Pmn2_1 (No. 31), 24 atoms in the conventional cell
Cell: a = 5.226 Å, b = 8.054 Å, c = 7.034 Å
Li ×2 at 0.5000 0.7222 0.9052; neighbours 4 O at 1.72–2.04 Å
Nb ×2 at 0.0000 0.2501 0.9831; neighbours 6 O at 1.91–2.05 Å
P ×2 at 0.0000 0.5744 0.6883; neighbours 4 O at 1.46–1.57 Å
P ×2 at 0.0000 0.9441 0.3068; neighbours 4 O at 1.47–1.57 Å
O ×4 at 0.2335 0.8225 0.3159; neighbours 1 P at 1.57 Å, 1 Nb at 1.91 Å
O ×2 at 0.5000 0.5338 0.0210; neighbours 1 P at 1.46 Å, 1 Li at 1.72 Å
O ×2 at 0.5000 0.9709 0.6109; neighbours 1 P at 1.54 Å, 1 Nb at 1.99 Å
O ×2 at 0.5000 0.5284 0.3779; neighbours 1 P at 1.57 Å, 1 Nb at 1.93 Å
O ×4 at 0.2588 0.3125 0.1909; neighbours 1 P at 1.56 Å, 1 Li at 2.04 Å, 1 Nb at 2.05 Å
O ×2 at 0.5000 0.9393 0.9674; neighbours 1 P at 1.47 Å, 1 Li at 1.80 Å
Volume 148.0 Å³ per formula unit, formation energy -3002 kJ/mol

---

LiNb2P3O12
Space group P-1 (No. 2), 36 atoms in the conventional cell
Cell: a = 8.560 Å, b = 8.592 Å, c = 8.938 Å, α = 91.32 °, β = 117.43 °, γ = 118.92 °
Li ×2 at 0.6465 0.1906 0.3938; neighbours 4 O at 1.94–2.12 Å
Nb ×2 at 0.2039 0.8645 0.0683; neighbours 6 O at 1.96–2.10 Å
Nb ×2 at 0.7908 0.6438 0.4349; neighbours 6 O at 1.94–2.12 Å
P ×2 at 0.7208 0.9767 0.2552; neighbours 4 O at 1.50–1.54 Å
P ×2 at 0.0173 0.5447 0.2595; neighbours 4 O at 1.50–1.54 Å
P ×2 at 0.7106 0.7379 0.7596; neighbours 4 O at 1.51–1.55 Å
O ×2 at 0.1216 0.8296 0.6012; neighbours 1 P at 1.54 Å, 1 Li at 2.06 Å, 1 Nb at 2.10 Å
O ×2 at 0.4917 0.0751 0.7764; neighbours 1 P at 1.52 Å, 1 Nb at 2.08 Å, 1 Li at 2.12 Å
O ×2 at 0.8631 0.2716 0.7732; neighbours 1 P at 1.54 Å, 1 Nb at 1.97 Å
O ×2 at 0.2273 0.1645 0.6890; neighbours 1 P at 1.50 Å, 1 Nb at 2.03 Å
O ×2 at 0.9050 0.8057 0.9416; neighbours 1 P at 1.51 Å, 1 Nb at 2.03 Å
O ×2 at 0.8463 0.5428 0.2781; neighbours 1 P at 1.54 Å, 1 Nb at 1.97 Å
O ×2 at 0.6432 0.8769 0.7475; neighbours 1 P at 1.54 Å, 1 Li at 1.94 Å, 1 Nb at 2.10 Å
O ×2 at 0.7646 0.7364 0.6169; neighbours 1 P at 1.55 Å, 1 Nb at 1.94 Å
O ×2 at 0.9152 0.3777 0.1091; neighbours 1 P at 1.50 Å, 1 Nb at 2.05 Å
O ×2 at 0.4704 0.4572 0.2783; neighbours 1 P at 1.52 Å, 1 Nb at 2.04 Å
O ×2 at 0.7214 0.9972 0.0846; neighbours 1 P at 1.54 Å, 1 Nb at 1.96 Å
O ×2 at 0.1841 0.5567 0.4391; neighbours 1 P at 1.54 Å, 1 Li at 1.96 Å, 1 Nb at 2.12 Å
Volume 242.2 Å³ per formula unit, formation energy -4523 kJ/mol